Isostructural Z3Lu2Ga3O12, Z = La, Pr, Nd and Gd, Ia-3d (No. 230) (calculated, ±3 kJ/mol per atom)

{"compound": "La3Lu2Ga3O12", "a (Å)": "12.997", "Z–O distance (Å)": "2.49", "formation energy from the elements (kJ/mol)": "-6445"}
{"compound": "Pr3Lu2Ga3O12", "a (Å)": "12.881", "Z–O distance (Å)": "2.45", "formation energy from the elements (kJ/mol)": "-6422"}
{"compound": "Nd3Lu2Ga3O12", "a (Å)": "12.840", "Z–O distance (Å)": "2.44", "formation energy from the elements (kJ/mol)": "-6431"}
{"compound": "Gd3Lu2Ga3O12", "a (Å)": "12.715", "Z–O distance (Å)": "2.41", "formation energy from the elements (kJ/mol)": "-6436"}

---

Isostructural G3MnGaS7, G = Pr, Nd, Sm and Gd, P6_3 (No. 173) (±0.7 kcal/mol per atom)

| compound | a (Å) | c (Å) | volume per formula unit (Å³) | G–S distance (Å) | energy of formation (kcal/mol) |
| --- | --- | --- | --- | --- | --- |
| Pr3MnGaS7 | 9.989 | 5.999 | 259.2 | 2.81 | -530 |
| Nd3MnGaS7 | 9.913 | 6.036 | 256.8 | 2.80 | -528 |
| Sm3MnGaS7 | 9.813 | 6.062 | 252.8 | 2.78 | -521 |
| Gd3MnGaS7 | 9.688 | 6.107 | 248.2 | 2.76 | -518 |

---

Isostructural T3Ni7B2, T = Sm, Gd, Tb, Ho, Tm and Lu, P6_3/mmc (No. 194) (±0.05 eV per atom)

- Sm3Ni7B2: a 5.112 Å, c 14.340 Å, volume per formula unit 162.3 Å³, formation energy from the elements -5.41 eV per formula unit
- Gd3Ni7B2: a 5.094 Å, c 14.333 Å, volume per formula unit 161.1 Å³, formation energy from the elements -5.43 eV per formula unit
- Tb3Ni7B2: a 5.072 Å, c 14.298 Å, volume per formula unit 159.3 Å³, formation energy from the elements -5.70 eV per formula unit
- Ho3Ni7B2: a 5.040 Å, c 14.261 Å, volume per formula unit 156.9 Å³, formation energy from the elements -6.03 eV per formula unit
- Tm3Ni7B2: a 5.016 Å, c 14.226 Å, volume per formula unit 155.0 Å³, formation energy from the elements -6.18 eV per formula unit
- Lu3Ni7B2: a 4.994 Å, c 14.209 Å, volume per formula unit 153.4 Å³, formation energy from the elements -6.35 eV per formula unit

---

Isostructural L3WCl3O6, L = La, Pr, Sm and Gd, P6_3/m (No. 176) (±3 kJ/mol per atom)

| compound | a (Å) | c (Å) | volume per formula unit (Å³) | L–O distance (Å) | formation energy (kJ/mol) |
| --- | --- | --- | --- | --- | --- |
| La3WCl3O6 | 9.368 | 5.405 | 205.4 | 2.43 | -4035 |
| Pr3WCl3O6 | 9.235 | 5.329 | 196.8 | 2.39 | -3968 |
| Sm3WCl3O6 | 9.129 | 5.271 | 190.2 | 2.35 | -3926 |
| Gd3WCl3O6 | 9.069 | 5.240 | 186.6 | 2.33 | -3915 |